Relaxed crystal structure (calculated, ±0.7 kcal/mol per atom)

TlCdN3O6
Space group R3 (No. 146), 33 atoms in the conventional cell
Cell: a = 7.539 Å, c = 9.089 Å
Tl ×3 at 0.0000 0.0000 0.3730
Cd ×3 at 0.0000 0.0000 0.9019
N ×9 at 0.1633 0.2786 0.7242
O ×9 at 0.2219 0.9312 0.6162
O ×9 at 0.8988 0.5662 0.4162
Volume 149.1 Å³ per formula unit, formation energy -115 kcal/mol
Same arrangement of atoms: TlHgN3O6